Crystal structure (calculated, from a machine-learned potential, ±3 kJ/mol per atom)

LiBa2HoRuO6
Space group Cm (No. 8), 22 atoms in the conventional cell
Cell: a = 9.975 Å, b = 5.823 Å, c = 6.259 Å, β = 122.72 °
Ba ×2 at 0.2584 0.0000 0.7770; neighbours 12 O at 2.88–3.40 Å
Ba ×2 at 0.2910 0.5000 0.3680; neighbours 9 O at 2.58–3.04 Å
Li ×2 at 0.6282 0.0000 0.8940; neighbours 3 O at 1.85–1.87 Å
Ho ×2 at 0.9803 0.5000 0.4412; neighbours 6 O at 2.12–2.35 Å
Ru ×2 at 0.4951 0.5000 0.9908; neighbours 6 O at 1.93–2.10 Å
O ×2 at 0.7252 0.5000 0.2066; neighbours 1 Ru at 1.93 Å, 1 Ho at 2.14 Å, 4 Ba at 2.88–3.40 Å
O ×4 at 0.9909 0.7648 0.2177; neighbours 1 Ru at 1.99 Å, 1 Ho at 2.12 Å, 4 Ba at 2.91–3.34 Å
O ×4 at 0.9964 0.2482 0.7479; neighbours 1 Li at 1.85 Å, 1 Ru at 2.10 Å, 1 Ho at 2.35 Å, 3 Ba at 2.58–2.90 Å
O ×2 at 0.2542 0.5000 0.7559; neighbours 1 Li at 1.87 Å, 1 Ru at 2.03 Å, 1 Ho at 2.35 Å, 3 Ba at 2.64–2.91 Å
Volume 152.9 Å³ per formula unit, formation energy -2612 kJ/mol